## Relaxed crystal structure (computed, ±0.03 eV/atom)

### RbEuS2O8
Space group C2/c (No. 15), 48 atoms in the conventional cell
Cell: a = 13.306 Å, b = 5.357 Å, c = 9.437 Å, β = 102.42 °
Rb ×4 at 0.7500 0.2500 0.0000
Eu ×4 at 0.0000 0.1751 0.7500
S ×8 at 0.5885 0.2358 0.6125
O ×8 at 0.5211 0.3069 0.9086
O ×8 at 0.8934 0.5080 0.3153
O ×8 at 0.6185 0.7785 0.9712
O ×8 at 0.6472 0.5656 0.2031
Volume 164.2 Å³ per formula unit, formation energy -2.294 eV/atom

---

## Relaxed crystal structures (±0.7 kcal/mol per atom)

In2TiO5
Space group Pnma (No. 62), 32 atoms in the conventional cell
Cell: a = 7.226 Å, b = 3.490 Å, c = 14.835 Å
Ti ×4 at 0.8915 0.2500 0.0774; neighbours 6 O at 1.80–2.24 Å
In ×4 at 0.9015 0.2500 0.4162; neighbours 7 O at 2.17–2.96 Å
In ×4 at 0.6732 0.7500 0.2611; neighbours 6 O at 2.10–2.22 Å
O ×4 at 0.7600 0.2500 0.1807; neighbours 1 Ti at 1.80 Å, 3 In at 2.21–2.96 Å
O ×4 at 0.6535 0.2500 0.0039; neighbours 1 Ti at 2.04 Å, 3 In at 2.17–2.21 Å
O ×4 at 0.6307 0.2500 0.3512; neighbours 1 Ti at 2.03 Å, 3 In at 2.18–2.22 Å
O ×4 at 0.9408 0.7500 0.3244; neighbours 4 In at 2.10–2.23 Å
O ×4 at 0.9291 0.7500 0.0458; neighbours 3 Ti at 1.83–2.24 Å
Volume 93.5 Å³ per formula unit, formation energy -449 kcal/mol

RbTaCu2Te4
Space group Pna2_1 (No. 33), 32 atoms in the conventional cell
Cell: a = 8.133 Å, b = 20.288 Å, c = 5.947 Å
Rb ×4 at 0.2563 0.0644 0.7431; neighbours 9 Te at 3.62–4.12 Å, 3 Ta at 4.51–4.62 Å
Ta ×4 at 0.7557 0.1449 0.4997; neighbours 4 Te at 2.60–2.65 Å, 4 Cu at 2.95–2.98 Å, 3 Rb at 4.51–4.62 Å
Cu ×4 at 0.2448 0.8552 0.5000; neighbours 4 Te at 2.59–2.61 Å, 2 Ta at 2.97 Å
Cu ×4 at 0.4963 0.7508 0.9875; neighbours 4 Te at 2.59 Å, 2 Ta at 2.95 Å
Te ×4 at 0.9919 0.3575 0.2473; neighbours 2 Cu at 2.60 Å, 1 Ta at 2.62 Å, 2 Rb at 3.86–3.90 Å
Te ×4 at 0.7463 0.7511 0.2588; neighbours 3 Cu at 2.59 Å, 1 Ta at 2.65 Å, 1 Rb at 3.74 Å
Te ×4 at 0.9813 0.8556 0.7466; neighbours 2 Cu at 2.59 Å, 1 Ta at 2.62 Å, 2 Rb at 3.88–3.92 Å
Te ×4 at 0.7408 0.5394 0.2490; neighbours 1 Ta at 2.60 Å, 1 Cu at 2.61 Å, 4 Rb at 3.62–4.12 Å
Volume 245.3 Å³ per formula unit, formation energy -102 kcal/mol

BaFe2S2O
Space group Pmmn (No. 59), 12 atoms in the conventional cell, origin choice 2
Cell: a = 4.002 Å, b = 9.518 Å, c = 6.517 Å
Ba ×2 at 0.2500 0.2500 0.4693; neighbours 2 O at 2.61 Å, 6 S at 3.24–3.35 Å
Fe ×4 at 0.2500 0.5863 0.1156; neighbours 1 O at 1.87 Å, 3 S at 2.32–2.44 Å
S ×4 at 0.2500 0.9630 0.7662; neighbours 3 Fe at 2.32–2.44 Å, 3 Ba at 3.24–3.35 Å
O ×2 at 0.2500 0.7500 0.2742; neighbours 2 Fe at 1.87 Å, 2 Ba at 2.61 Å
Volume 124.1 Å³ per formula unit, formation energy -208 kcal/mol